# Crystal structures (calculated, from a machine-learned potential, ±0.05 eV/atom)

### Cu2ZnGa
Space group Cm (No. 8), 8 atoms in the conventional cell
Cell: a = 9.457 Å, b = 2.742 Å, c = 4.464 Å, β = 115.90 °
Zn ×2 at 0.2545 0.0000 0.8283; neighbours 7 Cu at 2.58–2.64 Å, 3 Ga at 2.63–2.70 Å, 2 Zn at 2.74 Å
Ga ×2 at 0.9948 0.5000 0.4212; neighbours 7 Cu at 2.59–2.65 Å, 3 Zn at 2.63–2.70 Å, 2 Ga at 2.74 Å
Cu ×2 at 0.0041 0.0000 0.9231; neighbours 3 Zn at 2.58–2.60 Å, 4 Ga at 2.60–2.65 Å, 5 Cu at 2.60–2.74 Å
Cu ×2 at 0.2467 0.5000 0.3274; neighbours 3 Ga at 2.59 Å, 4 Zn at 2.60–2.64 Å, 5 Cu at 2.60–2.74 Å
Volume 52.1 Å³ per formula unit, formation energy -0.118 eV/atom

### Mo2Se3S
Space group P3m1 (No. 156), 12 atoms in the conventional cell
Cell: a = 3.241 Å, c = 34.468 Å
Mo ×1 at 0.0000 0.0000 0.0985; neighbours 6 S at 2.42 Å
Mo ×1 at 0.0000 0.0000 0.4680; neighbours 6 Se at 2.51 Å
Mo ×1 at 0.3333 0.6667 0.2804; neighbours 6 Se at 2.51 Å
Mo ×1 at 0.3333 0.6667 0.6561; neighbours 6 Se at 2.51 Å
Se ×1 at 0.0000 0.0000 0.3290; neighbours 3 Mo at 2.51 Å
Se ×1 at 0.0000 0.0000 0.7047; neighbours 3 Mo at 2.51 Å
Se ×1 at 0.3333 0.6667 0.4194; neighbours 3 Mo at 2.51 Å
Se ×1 at 0.3333 0.6667 0.5167; neighbours 3 Mo at 2.51 Å
Se ×1 at 0.0000 0.0000 0.2317; neighbours 3 Mo at 2.51 Å
Se ×1 at 0.0000 0.0000 0.6074; neighbours 3 Mo at 2.51 Å
S ×1 at 0.3333 0.6667 0.0540; neighbours 3 Mo at 2.42 Å
S ×1 at 0.3333 0.6667 0.1430; neighbours 3 Mo at 2.42 Å
Volume 156.8 Å³ per formula unit, formation energy -0.783 eV/atom

### Ni2C3N6
Space group R3c (No. 161), 66 atoms in the conventional cell
Cell: a = 5.335 Å, c = 27.641 Å
Ni ×6 at 0.0000 0.0000 0.1650; neighbours 6 N at 2.02–2.09 Å
Ni ×6 at 0.6667 0.3333 0.1681; neighbours 6 N at 1.94–2.00 Å
C ×18 at 0.9950 0.6448 0.0837; neighbours 2 N at 1.22 Å
N ×18 at 0.9583 0.6567 0.1271; neighbours 1 C at 1.22 Å, 2 Ni at 2.00–2.02 Å
N ×18 at 0.6959 0.6531 0.2061; neighbours 1 C at 1.23 Å, 2 Ni at 1.94–2.09 Å
Volume 113.6 Å³ per formula unit, formation energy 0.427 eV/atom

### Mg4Sb2O9
Space group P-1 (No. 2), 30 atoms in the conventional cell
Cell: a = 5.154 Å, b = 5.539 Å, c = 11.650 Å, α = 98.16 °, β = 102.75 °, γ = 90.74 °
Mg ×2 at 0.2249 0.4835 0.4205; neighbours 6 O at 1.97–2.41 Å
Mg ×2 at 0.6179 0.3312 0.2299; neighbours 6 O at 1.99–2.22 Å
Mg ×2 at 0.5365 0.8434 0.0965; neighbours 6 O at 2.02–2.18 Å
Mg ×2 at 0.1139 0.8298 0.2328; neighbours 6 O at 2.01–2.19 Å
Sb ×2 at 0.2855 0.9693 0.5732; neighbours 6 O at 1.89–2.09 Å
Sb ×2 at 0.9427 0.6498 0.8937; neighbours 6 O at 1.93–2.11 Å
O ×2 at 0.7245 0.9050 0.8337; neighbours 1 Sb at 1.93 Å, 3 Mg at 2.01–2.15 Å
O ×2 at 0.4238 0.6514 0.5959; neighbours 1 Sb at 1.94 Å, 3 Mg at 2.01–2.15 Å
O ×2 at 0.9844 0.4832 0.2631; neighbours 3 Mg at 1.97–2.13 Å, 1 Sb at 1.99 Å
O ×2 at 0.0641 0.2275 0.5028; neighbours 2 Sb at 2.00–2.05 Å, 2 Mg at 2.08–2.41 Å
O ×2 at 0.7811 0.9769 0.2723; neighbours 1 Sb at 1.89 Å, 3 Mg at 2.02–2.22 Å
O ×2 at 0.2901 0.8182 0.9328; neighbours 1 Sb at 1.94 Å, 3 Mg at 2.03–2.17 Å
O ×2 at 0.3619 0.8657 0.4044; neighbours 2 Sb at 1.97–2.09 Å, 2 Mg at 2.10–2.27 Å
O ×2 at 0.8783 0.6721 0.0576; neighbours 2 Sb at 2.00–2.11 Å, 2 Mg at 2.12–2.19 Å
O ×2 at 0.3723 0.5813 0.1654; neighbours 1 Sb at 1.99 Å, 3 Mg at 2.00–2.12 Å
Volume 160.4 Å³ per formula unit, formation energy -2.485 eV/atom

### TlPrMo2O8
Space group P4/nnc (No. 126), 24 atoms in the conventional cell, origin choice 2
Cell: a = 6.256 Å, c = 9.525 Å
Pr ×2 at 0.2500 0.2500 0.2500; neighbours 8 O at 2.45 Å
Tl ×2 at 0.2500 0.2500 0.7500; neighbours 8 O at 2.98 Å
Mo ×4 at 0.7500 0.2500 0.5000; neighbours 4 O at 1.77 Å
O ×16 at 0.6312 0.4424 0.6114; neighbours 1 Mo at 1.77 Å, 1 Pr at 2.45 Å, 1 Tl at 2.98 Å
Volume 186.4 Å³ per formula unit, formation energy -2.328 eV/atom

### Mg6ZnCoO8
Space group P4/mmm (No. 123), 16 atoms in the conventional cell
Cell: a = 4.204 Å, c = 8.405 Å
Mg ×1 at 0.0000 0.0000 0.5000; neighbours 6 O at 2.08–2.10 Å
Mg ×1 at 0.5000 0.5000 0.5000; neighbours 6 O at 2.08–2.10 Å
Mg ×4 at 0.5000 0.0000 0.7501; neighbours 6 O at 2.10 Å
Zn ×1 at 0.0000 0.0000 0.0000; neighbours 6 O at 2.10–2.12 Å
Co ×1 at 0.5000 0.5000 0.0000; neighbours 6 O at 2.10–2.12 Å
O ×2 at 0.0000 0.0000 0.7477; neighbours 5 Mg at 2.08–2.10 Å, 1 Zn at 2.12 Å
O ×2 at 0.5000 0.5000 0.7474; neighbours 5 Mg at 2.08–2.10 Å, 1 Co at 2.12 Å
O ×2 at 0.5000 0.0000 0.0000; neighbours 2 Mg at 2.10 Å, 2 Co at 2.10 Å, 2 Zn at 2.10 Å
O ×2 at 0.5000 0.0000 0.5000; neighbours 6 Mg at 2.10 Å
Volume 148.5 Å³ per formula unit, formation energy -2.714 eV/atom

### C2H2S
Space group P-3m1 (No. 164), 5 atoms in the conventional cell
Cell: a = 2.811 Å, c = 5.629 Å
H ×2 at 0.6667 0.3333 0.1384; neighbours 1 C at 1.09 Å
C ×2 at 0.3333 0.6667 0.6678; neighbours 1 H at 1.09 Å, 3 S at 1.88 Å
S ×1 at 0.0000 0.0000 0.5000; neighbours 6 C at 1.88 Å
Volume 38.5 Å³ per formula unit, formation energy 0.906 eV/atom

### HgCN2Cl2O
Space group P-1 (No. 2), 28 atoms in the conventional cell
Cell: a = 6.904 Å, b = 8.982 Å, c = 10.552 Å, α = 73.43 °, β = 76.82 °, γ = 75.87 °
Hg ×2 at 0.7040 0.1504 0.5077; neighbours 2 Cl at 2.26–2.29 Å
Hg ×2 at 0.6875 0.4255 0.1356; neighbours 3 Cl at 2.29–3.10 Å
C ×2 at 0.1718 0.2080 0.0286; neighbours 1 O at 1.20 Å, 2 N at 1.37 Å
C ×2 at 0.1570 0.2789 0.3637; neighbours 1 O at 1.19 Å, 2 N at 1.37 Å
N ×2 at 0.1367 0.0583 0.0507; neighbours 1 N at 1.32 Å, 1 C at 1.37 Å
N ×2 at 0.2759 0.3904 0.3068; neighbours 1 N at 1.32 Å, 1 C at 1.37 Å
N ×2 at 0.2949 0.0995 0.9624; neighbours 1 N at 1.32 Å, 1 C at 1.37 Å
N ×2 at 0.1721 0.3873 0.4284; neighbours 1 N at 1.32 Å, 1 C at 1.37 Å
Cl ×2 at 0.6339 0.0783 0.3337; neighbours 1 Hg at 2.29 Å
Cl ×2 at 0.3409 0.6892 0.0258; neighbours 2 Hg at 2.29–3.10 Å
Cl ×2 at 0.2665 0.4906 0.6896; neighbours 1 Hg at 2.29 Å
Cl ×2 at 0.2230 0.7805 0.3216; neighbours 1 Hg at 2.26 Å
O ×2 at 0.0951 0.1674 0.3600; neighbours 1 C at 1.19 Å
O ×2 at 0.1263 0.3367 0.0506; neighbours 1 C at 1.20 Å
Volume 149.8 Å³ per formula unit, formation energy 0.019 eV/atom